Lowest-energy products of mixtures of solids, 0 K (calculated)

Na2Te + Ba -> 2 Na + BaTe   -0.87 ± 0.15 eV
SnCl2 + 2 Rb -> Sn + 2 RbCl   -5.58 ± 0.1 eV
LiI + Ta: no products of lower energy found
OsCl4 + BCl3: no products of lower energy found
NdBr3 + 3 Na -> Nd + 3 NaBr   -2.32 ± 0.14 eV
WF6 + MnF4: no products of lower energy found